## Crystal structures of RuN5Cl3 (computed, ±1.4 kcal/mol)

A) Pnma, 164.7 Å³ per formula unit, energy above the lowest 1.0 kcal/mol; a = 14.979 Å, b = 5.980 Å, c = 7.354 Å
   Ru (0.146, 0.750, 0.877): 4 N at 1.67–1.97 Å
   N (0.206, 0.750, 0.682): 1 Ru at 1.69 Å
   N (0.216, 0.750, 0.053): 1 Ru at 1.67 Å
   N (0.079, 0.466, 0.876): 1 Cl at 1.57 Å, 1 Ru at 1.97 Å
   N (0.955, 0.750, 0.664): 2 Cl at 1.69 Å
   Cl (0.886, 0.750, 0.028): 2 N at 1.57 Å
   Cl (0.397, 0.519, 0.897): 1 N at 1.69 Å
B) Pnma, 163.8 Å³ per formula unit, energy above the lowest 0.0 kcal/mol; a = 15.269 Å, b = 5.940 Å, c = 7.226 Å
   Ru (0.159, 0.250, 0.897): 4 N at 1.68–1.96 Å
   N (0.960, 0.250, 0.674): 2 Cl at 1.70 Å
   N (0.228, 0.250, 0.077): 1 Ru at 1.68 Å
   N (0.216, 0.250, 0.699): 1 Ru at 1.68 Å
   N (0.094, 0.967, 0.925): 1 Cl at 1.55 Å, 1 Ru at 1.96 Å
   Cl (0.402, 0.250, 0.306): 2 N at 1.55 Å
   Cl (0.100, 0.983, 0.376): 1 N at 1.70 Å


## Crystal structures of RuN6I2 (±6 kJ/mol)

a) I4mm, 137.4 Å³ per formula unit, energy above the lowest 1171.0 kJ/mol; a = 5.494 Å, c = 9.104 Å
   Ru (0.000, 0.000, 0.039): 5 N at 1.67–1.97 Å
   I (0.000, 0.500, 0.364): 4 N at 2.13 Å
   N (0.736, 0.736, 0.460): 1 Ru at 1.97 Å, 2 I at 2.13 Å
   N (0.000, 0.000, 0.222): 1 Ru at 1.67 Å
   N (0.500, 0.500, 0.172): no near neighbours
b) Cm, 199.5 Å³ per formula unit, energy above the lowest 0.0 kJ/mol; a = 8.019 Å, b = 12.242 Å, c = 4.448 Å, β = 114.0 °
   Ru (0.443, 0.500, 0.011): 4 N at 1.79–2.08 Å
   I (0.177, 0.753, 0.998): 1 N at 2.03 Å
   N (0.671, 0.500, 0.427): 1 N at 1.10 Å, 1 Ru at 2.00 Å
   N (0.798, 0.500, 0.651): 1 N at 1.10 Å
   N (0.977, 0.144, 0.986): 1 Ru at 1.79 Å, 1 I at 2.03 Å
   N (0.205, 0.500, 0.583): 1 N at 1.10 Å, 1 Ru at 2.08 Å
   N (0.077, 0.500, 0.360): 1 N at 1.10 Å


## Crystal structures of RuOF4 (±0.9 kcal/mol)

a) P2_1/c, 79.4 Å³ per formula unit, relative energy 0.1 kcal/mol; a = 6.037 Å, b = 8.501 Å, c = 8.566 Å, β = 133.8 °
   Ru: 1 O at 1.60 Å, 4 F at 1.83–1.88 Å
   O: 1 Ru at 1.60 Å
   F: 1 Ru at 1.83–1.88 Å
b) P2_12_12_1, 79.3 Å³ per formula unit, relative energy 0.0 kcal/mol; a = 5.474 Å, b = 9.296 Å, c = 12.465 Å
   Ru: 1 O at 1.62 Å, 5 F at 1.82–2.05 Å
   O: 1 Ru at 1.62 Å
   F: 1 to 2 Ru at 1.82–2.05 Å


## Crystal structures of RuP3O9 (±8 kJ/mol)

1) P-1, 177.8 Å³ per formula unit, relative energy 0.0 kJ/mol
   P: 4 O at 1.48–1.60 Å
   Ru: 6 O at 2.01–2.06 Å
   O: 1 to 2 P at 1.48–1.60 Å, 0 to 1 Ru at 2.01–2.06 Å
2) C2/c, 159.0 Å³ per formula unit, relative energy 13.9 kJ/mol
   P: 4 O at 1.48–1.57 Å
   Ru: 6 O at 2.00–2.06 Å
   O: 1 to 2 P at 1.48–1.57 Å, 0 to 1 Ru at 2.00–2.06 Å
3) P2_1/c, 193.0 Å³ per formula unit, relative energy 16.5 kJ/mol
   P: 4 O at 1.47–1.59 Å
   Ru: 6 O at 2.01–2.05 Å
   O: 1 to 2 P at 1.47–1.59 Å, 0 to 1 Ru at 2.01–2.05 Å